Crystal structures (computed, machine-learned potential, ±0.03 eV/atom)

Dy2Zr2O7
Space group Pmma (No. 51), 22 atoms in the conventional cell
Cell: a = 7.402 Å, b = 3.576 Å, c = 10.539 Å
Dy ×2 at 0.5000 0.0000 0.5000
Dy ×2 at 0.2500 0.5000 0.2254
Zr ×2 at 0.2500 0.5000 0.7563
Zr ×2 at 0.0000 0.0000 0.0000
O ×2 at 0.2500 0.0000 0.6221
O ×4 at 0.4621 0.5000 0.3690
O ×2 at 0.7500 0.0000 0.1330
O ×2 at 0.2500 0.0000 0.1083
O ×4 at 0.0188 0.5000 0.8820
Volume 139.5 Å³ per formula unit, formation energy -3.704 eV/atom

---

MnZnTe4
Space group P2_1/c (No. 14), 12 atoms in the conventional cell
Cell: a = 6.874 Å, b = 6.879 Å, c = 6.881 Å, β = 90.11 °
Mn ×2 at 0.5000 0.5000 0.5000
Zn ×2 at 0.0000 0.5000 0.0000
Te ×4 at 0.8884 0.8824 0.8835
Te ×4 at 0.6191 0.1124 0.3867
Volume 162.7 Å³ per formula unit, formation energy -0.373 eV/atom